Crystal structures (computed, machine-learned potential, ±1.2 kcal/mol per atom)

### Os7C19SO19
Space group P2_1 (No. 4), 92 atoms in the conventional cell
Cell: a = 9.895 Å, b = 11.435 Å, c = 12.556 Å, β = 90.25 °
Os ×2 at 0.1313 0.7202 0.3589; neighbours 3 C at 1.92 Å, 1 Os at 2.92 Å
Os ×2 at 0.9058 0.3808 0.8161; neighbours 3 C at 1.89–1.92 Å, 1 S at 2.45 Å
Os ×2 at 0.4148 0.5205 0.1272; neighbours 3 C at 1.88–1.92 Å, 1 Os at 2.78 Å
Os ×2 at 0.8157 0.1561 0.8542; neighbours 2 C at 1.88 Å, 1 S at 2.45 Å
Os ×2 at 0.3976 0.6875 0.2849; neighbours 2 C at 1.88–1.90 Å, 1 S at 2.42 Å
Os ×2 at 0.7610 0.9921 0.7023; neighbours 3 C at 1.91–1.92 Å, 2 Os at 2.78–2.92 Å
Os ×2 at 0.3146 0.9123 0.3312; neighbours 3 C at 1.90–1.92 Å, 1 S at 2.46 Å
C ×2 at 0.4198 0.1939 0.7611; neighbours 1 O at 1.15 Å, 1 Os at 1.90 Å
C ×2 at 0.6312 0.3888 0.5252; neighbours 1 O at 1.14 Å, 1 Os at 1.90 Å
C ×2 at 0.2187 0.0510 0.3660; neighbours 1 O at 1.15 Å, 1 Os at 1.90 Å
C ×2 at 0.4712 0.6492 0.4186; neighbours 1 O at 1.15 Å, 1 Os at 1.88 Å
C ×2 at 0.7153 0.9426 0.5611; neighbours 1 O at 1.14 Å, 1 Os at 1.91 Å
C ×2 at 0.8787 0.5421 0.8514; neighbours 1 O at 1.14 Å, 1 Os at 1.92 Å
C ×2 at 0.0205 0.8471 0.0483; neighbours 1 O at 1.14 Å, 1 Os at 1.89 Å
C ×2 at 0.0362 0.1346 0.6406; neighbours 1 O at 1.14 Å, 1 Os at 1.92 Å
C ×2 at 0.0720 0.4065 0.2907; neighbours 1 O at 1.14 Å, 1 Os at 1.92 Å
C ×2 at 0.9884 0.0891 0.8718; neighbours 1 O at 1.15 Å, 1 Os at 1.88 Å
C ×2 at 0.9176 0.9094 0.2372; neighbours 1 O at 1.14 Å, 1 Os at 1.90 Å
C ×2 at 0.4241 0.9360 0.8357; neighbours 1 O at 1.14 Å, 1 Os at 1.92 Å
C ×2 at 0.3500 0.4102 0.0260; neighbours 1 O at 1.14 Å, 1 Os at 1.90 Å
C ×2 at 0.7958 0.1346 0.0030; neighbours 1 O at 1.15 Å, 1 Os at 1.90 Å
C ×2 at 0.5296 0.5035 0.7061; neighbours 1 O at 1.14 Å, 1 Os at 1.92 Å
C ×2 at 0.1850 0.6700 0.4988; neighbours 1 O at 1.14 Å, 1 Os at 1.92 Å
C ×2 at 0.3252 0.3494 0.2590; neighbours 1 O at 1.15 Å, 1 Os at 1.91 Å
C ×2 at 0.4909 0.0954 0.9832; neighbours 1 O at 1.15 Å, 1 Os at 1.88 Å
C ×2 at 0.9537 0.3510 0.5724; neighbours 1 O at 1.15 Å, 1 Os at 1.92 Å
S ×2 at 0.3310 0.8286 0.1513; neighbours 4 Os at 2.42–2.46 Å
O ×2 at 0.8626 0.5870 0.3662; neighbours 1 C at 1.14 Å
O ×2 at 0.1637 0.1349 0.3911; neighbours 1 C at 1.15 Å
O ×2 at 0.4354 0.1405 0.0517; neighbours 1 C at 1.15 Å
O ×2 at 0.0242 0.3339 0.0351; neighbours 1 C at 1.14 Å
O ×2 at 0.5197 0.6309 0.5007; neighbours 1 C at 1.15 Å
O ×2 at 0.4370 0.5554 0.7313; neighbours 1 C at 1.14 Å
O ×2 at 0.3153 0.4086 0.5211; neighbours 1 C at 1.14 Å
O ×2 at 0.8605 0.6378 0.8725; neighbours 1 C at 1.14 Å
O ×2 at 0.6299 0.7574 0.7513; neighbours 1 C at 1.15 Å
O ×2 at 0.6010 0.3760 0.4379; neighbours 1 C at 1.14 Å
O ×2 at 0.2110 0.6458 0.5847; neighbours 1 C at 1.14 Å
O ×2 at 0.0077 0.4231 0.5254; neighbours 1 C at 1.15 Å
O ×2 at 0.0249 0.8528 0.7144; neighbours 1 C at 1.14 Å
O ×2 at 0.7929 0.1237 0.0942; neighbours 1 C at 1.15 Å
O ×2 at 0.3288 0.8847 0.8148; neighbours 1 C at 1.14 Å
O ×2 at 0.0951 0.0517 0.8853; neighbours 1 C at 1.15 Å
O ×2 at 0.3078 0.3482 0.9627; neighbours 1 C at 1.14 Å
O ×2 at 0.1888 0.4269 0.7319; neighbours 1 C at 1.14 Å
O ×2 at 0.3078 0.2004 0.7838; neighbours 1 C at 1.15 Å
Volume 710.3 Å³ per formula unit, formation energy -680 kcal/mol

### Co3P
Space group I-4 (No. 82), 32 atoms in the conventional cell
Cell: a = 8.860 Å, c = 4.354 Å
Co ×8 at 0.1705 0.7185 0.9996; neighbours 3 P at 2.20–2.35 Å, 11 Co at 2.45–3.42 Å
Co ×8 at 0.8625 0.0320 0.7252; neighbours 4 P at 2.24–2.30 Å, 12 Co at 2.50–3.42 Å
Co ×8 at 0.9197 0.3930 0.4808; neighbours 2 P at 2.24–2.34 Å, 13 Co at 2.37–3.41 Å
P ×8 at 0.2085 0.9544 0.2331; neighbours 9 Co at 2.20–2.35 Å
Volume 42.7 Å³ per formula unit, formation energy -32 kcal/mol

### Tm2CdTl
Space group Fm-3m (No. 225), 16 atoms in the conventional cell
Cell: a = 7.372 Å
Tm ×8 at 0.7500 0.2500 0.7500; neighbours 4 Tl at 3.19 Å, 4 Cd at 3.19 Å, 6 Tm at 3.69 Å
Tl ×4 at 0.0000 0.0000 0.0000; neighbours 8 Tm at 3.19 Å
Cd ×4 at 0.5000 0.0000 0.0000; neighbours 8 Tm at 3.19 Å
Volume 100.2 Å³ per formula unit, formation energy -39 kcal/mol

Crystal structure (±0.05 eV per atom)

### CH9B11Br6O4
Space group P2_1 (No. 4), 124 atoms in the conventional cell
Cell: a = 10.024 Å, b = 11.422 Å, c = 15.878 Å, β = 90.85 °
B: neighbours 0 to 1 C at 1.57–1.65 Å, 4 to 5 B at 1.62–1.82 Å, 0 to 1 Br at 1.94–1.97 Å
H: neighbours 1 O at 0.96–1.03 Å
C: neighbours 5 B at 1.57–1.65 Å
Br: neighbours 1 B at 1.94–1.97 Å
O: neighbours 2 to 3 H at 0.96–1.03 Å
Volume 454.4 Å³ per formula unit, formation energy -11.29 eV per formula unit